## Crystal structure (computed, ±0.03 eV/atom)

BiOF
Space group Pnma (No. 62), 12 atoms in the conventional cell
Cell: a = 6.226 Å, b = 3.718 Å, c = 7.397 Å
Bi ×4; neighbours 4 O at 2.21–2.76 Å, 1 F at 2.33 Å
O ×4; neighbours 4 Bi at 2.21–2.76 Å
F ×4; neighbours 1 Bi at 2.33 Å
Volume 42.8 Å³ per formula unit, formation energy -1.771 eV/atom

* * *

## Crystal structures (±0.03 eV per atom)

### Na3V5O23
Space group P1 (No. 1), 62 atoms in the conventional cell
Cell: a = 8.261 Å, b = 10.724 Å, c = 11.239 Å, α = 106.32 °, β = 109.27 °, γ = 102.20 °
Na: neighbours 6 to 8 O at 2.27–2.98 Å
V: neighbours 6 O at 1.60–2.33 Å
O: neighbours 0 to 6 V at 1.60–2.33 Å, 0 to 2 Na at 2.27–2.98 Å, 0 to 2 O at 1.20–1.28 Å
Volume 424.9 Å³ per formula unit, formation energy -50.09 eV per formula unit

---

### CdCu4MnGe2Se8
Space group Pm (No. 6), 16 atoms in the conventional cell
Cell: a = 6.558 Å, b = 8.016 Å, c = 6.836 Å, β = 90.07 °
Mn ×1 at 0.3108 0.0000 0.3427
Cd ×1 at 0.8067 0.5000 0.6531
Cu ×2 at 0.3007 0.7513 0.8252
Cu ×2 at 0.7976 0.7558 0.1777
Ge ×1 at 0.3059 0.5000 0.3254
Ge ×1 at 0.8084 0.0000 0.6741
Se ×2 at 0.4324 0.7380 0.1588
Se ×2 at 0.9344 0.7660 0.8462
Se ×1 at 0.9453 0.5000 0.2954
Se ×1 at 0.4471 0.0000 0.6899
Se ×1 at 0.4055 0.5000 0.6579
Se ×1 at 0.9202 0.0000 0.3457
Volume 359.3 Å³ per formula unit, formation energy -7.91 eV per formula unit

---

### Fe4OF7
Space group Cm (No. 8), 48 atoms in the conventional cell
Cell: a = 9.423 Å, b = 6.346 Å, c = 10.416 Å, β = 114.89 °
Fe ×2 at 0.3698 0.5000 0.7528
Fe ×2 at 0.1234 0.5000 0.2487
Fe ×4 at 0.4980 0.7565 0.5052
Fe ×4 at 0.7478 0.2615 0.0042
Fe ×2 at 0.1326 0.0000 0.2372
Fe ×2 at 0.3855 0.0000 0.7368
O ×2 at 0.4584 0.0000 0.6017
O ×2 at 0.7024 0.5000 0.0989
F ×2 at 0.4412 0.5000 0.5994
F ×4 at 0.5181 0.7586 0.8455
F ×4 at 0.9810 0.2332 0.1562
F ×4 at 0.7322 0.7338 0.6560
F ×2 at 0.3090 0.0000 0.8933
F ×2 at 0.0546 0.5000 0.3991
F ×2 at 0.7954 0.0000 0.9058
F ×2 at 0.1958 0.5000 0.0992
F ×4 at 0.7661 0.7368 0.3462
F ×2 at 0.0452 0.0000 0.4004
Volume 141.3 Å³ per formula unit, formation energy -28.04 eV per formula unit